# Crystal structures of Pm3Sc (calculated, ±3 kJ/mol)

1) I4/mmm, 121.8 Å³ per formula unit, energy above the lowest 5.1 kJ/mol; a = 4.978 Å, c = 9.832 Å
   Pm (0.500, 0.000, 0.750): 4 Sc at 3.50 Å, 10 Pm at 3.50–4.92 Å
   Pm (0.500, 0.500, 0.000): 8 Pm at 3.50 Å, 4 Sc at 3.52 Å
   Sc (0.500, 0.500, 0.500): 12 Pm at 3.50–3.52 Å

2) P6_3/mmc, 123.4 Å³ per formula unit, energy above the lowest 0.0 kJ/mol; a = 7.094 Å, c = 5.663 Å
   Pm (0.170, 0.341, 0.250): 4 Sc at 3.47–3.55 Å, 12 Pm at 3.47–4.94 Å
   Sc (0.667, 0.333, 0.250): 12 Pm at 3.47–3.55 Å